Relaxed crystal structures (computed, machine-learned potential, ±5 kJ/mol per atom)

Bi2Au5F21
Space group P4_12_12 (No. 92), 112 atoms in the conventional cell
Cell: a = 8.229 Å, c = 25.396 Å
Bi ×8 at 0.5541 0.0725 0.7522
Au ×8 at 0.3262 0.7041 0.1106
Au ×8 at 0.9050 0.8621 0.8444
Au ×4 at 0.4399 0.5601 0.7500
F ×8 at 0.0597 0.2912 0.5002
F ×8 at 0.4053 0.3199 0.3662
F ×8 at 0.8580 0.0326 0.8925
F ×8 at 0.9111 0.7128 0.1968
F ×8 at 0.1929 0.5390 0.5457
F ×8 at 0.8226 0.4303 0.8340
F ×8 at 0.3184 0.0407 0.8111
F ×8 at 0.9156 0.7324 0.3033
F ×8 at 0.4348 0.3254 0.7519
F ×8 at 0.4161 0.8021 0.3393
F ×4 at 0.2214 0.7786 0.2500
Volume 429.9 Å³ per formula unit, formation energy -3761 kJ/mol

---

NaAlO2
Space group R-3m (No. 166), 12 atoms in the conventional cell
Cell: a = 2.856 Å, c = 15.796 Å
Na ×3 at 0.0000 0.0000 0.0000
Al ×3 at 0.6667 0.3333 0.8333
O ×6 at 0.3333 0.6667 0.8965
Volume 37.2 Å³ per formula unit, formation energy -1129 kJ/mol

---

Li2PtO2
Space group Immm (No. 71), 10 atoms in the conventional cell
Cell: a = 3.046 Å, b = 3.754 Å, c = 9.025 Å
Li ×4 at 0.0000 0.0000 0.1957
Pt ×2 at 0.5000 0.5000 0.0000
O ×4 at 0.5000 0.0000 0.3494
Volume 51.6 Å³ per formula unit, formation energy -712 kJ/mol

---

NbCrRe2
Space group Imm2 (No. 44), 8 atoms in the conventional cell
Cell: a = 3.087 Å, b = 4.374 Å, c = 8.722 Å
Nb ×2 at 0.5000 0.5000 0.1222
Cr ×2 at 0.5000 0.0000 0.3749
Re ×2 at 0.0000 0.5000 0.3757
Re ×2 at 0.0000 0.0000 0.1269
Volume 58.9 Å³ per formula unit, formation energy -10 kJ/mol

---

Be3Ti
Space group R-3m (No. 166), 36 atoms in the conventional cell
Cell: a = 4.475 Å, c = 21.190 Å
Ti ×6 at 0.6667 0.3333 0.1913
Ti ×3 at 0.6667 0.3333 0.3333
Be ×18 at 0.6696 0.8348 0.2521
Be ×6 at 0.3333 0.6667 0.3325
Be ×3 at 0.3333 0.6667 0.1667
Volume 40.8 Å³ per formula unit, formation energy -74 kJ/mol

---

SiO2
Space group I4_1/amd (No. 141), 96 atoms in the conventional cell, origin choice 2
Cell: a = 7.760 Å, c = 27.205 Å
Si ×16 at 0.0000 0.9539 0.0570
Si ×16 at 0.6918 0.9418 0.8750
O ×32 at 0.7179 0.9207 0.1683
O ×16 at 0.7135 0.2500 0.1472
O ×8 at 0.0000 0.7500 0.1848
O ×8 at 0.2500 0.2500 0.7500
Volume 51.2 Å³ per formula unit, formation energy -912 kJ/mol